Cu2SnJ3 in Fdd2 (No. 43): J = S, Se and Te (calculated, from a machine-learned potential, ±3 kJ/mol per atom)

| compound | a (Å) | b (Å) | c (Å) | volume per formula unit (Å³) | energy of formation (kJ/mol) |
| --- | --- | --- | --- | --- | --- |
| Cu2SnS3 | 7.653 | 22.980 | 10.833 | 119.1 | −269 |
| Cu2SnSe3 | 8.032 | 24.103 | 11.348 | 137.3 | −230 |
| Cu2SnTe3 | 8.603 | 25.780 | 12.153 | 168.5 | −122 |

---

Mixtures of solids and their lowest-energy products at 0 K

SnF4 + InF3: no products of lower energy found
2 AsI3 + 3 GeI2 -> 2 As + 3 GeI4   -16 ± 8 kcal/mol
Rh2S3 + Cr2S3: no products of lower energy found
Li2Te + Rb2Te: no products of lower energy found

---

Reactions of solids, 0 K

SnF4 + LaF3 = LaSnF7   -0.54 ± 0.07 eV
3 CsCl + 2 MgCl2 = Cs3Mg2Cl7   -0.80 ± 0.09 eV
2 SiO2 + Sc2O3 = Sc2Si2O7   -0.51 ± 0.18 eV
3 CsI + CoI2 = Cs3CoI5   -0.34 ± 0.07 eV
3 WO2 + 2 ZnO = Zn2W3O8   0.33 ± 0.2 eV
2 Na2O + CoO = Na4CoO3   -0.60 ± 0.13 eV

---

Median bond lengths in relaxed crystals

bond	neighbours	average length, median (Å)	average length, middle 80% (Å)	crystals	example
Sn(II)–F	4	2.15	2.14–2.20	8	KSnF3
Sn(II)–F	5	2.08	2.01–2.21	4	BaSnF4

---

Mixtures of solids and their lowest-energy products at 0 K

4 SnF2 + 4 AgF ⟶ 4 Ag + Sn3F8 + SnF4   -391 ± 40 kJ/mol
Gd2Te3 + Hf: no products of lower energy found
ReCl4 + RhCl3: no products of lower energy found
KBr + Au: no products of lower energy found
CdSe + Sm2Se3: no products of lower energy found
PbSe + Er2Se3 ⟶ PbEr2Se4   -3 ± 20 kJ/mol
GaBr3 + IrBr3: no products of lower energy found
ErCl3 + OsCl4: no products of lower energy found

---

SnF2 + TaF5: no products of lower energy found

GeI4 + SnI4: no products of lower energy found

3 ZnF2 + 2 Pu = 3 Zn + 2 PuF3
Formation energies (kJ/mol): ZnF2 -772.5; Pu 0.0; Zn 0.0; PuF3 -1586.6.
ΔE = 3×(0.0) + 2×(-1586.6) − 3×(-772.5) − 2×(0.0) ≈ -856 ± 20 kJ/mol

TcO2 + As2O3: no products of lower energy found

Ag2Se + CeSe2: no products of lower energy found

3 FeF2 + IrF3 = Ir + 3 FeF3
Formation energies (kJ/mol): FeF2 -714.0; IrF3 -543.9; Ir 0.0; FeF3 -996.5.
ΔE = 1×(0.0) + 3×(-996.5) − 3×(-714.0) − 1×(-543.9) ≈ -304 ± 20 kJ/mol

LiBr + NbBr5: no products of lower energy found

2 CeN + CrN = Ce2CrN3
Formation energies (kJ/mol): CeN -307.7; CrN -116.8; Ce2CrN3 -772.0.
ΔE = 1×(-772.0) − 2×(-307.7) − 1×(-116.8) ≈ -40 ± 20 kJ/mol

SmBr3 + Cu: no products of lower energy found

6 PtTe + 2 Cs2Te = 3 Pt + 4 CsTe + Pt3Te4
Formation energies (kJ/mol): PtTe -59.3; Cs2Te -354.6; Pt 0.0; CsTe -210.0; Pt3Te4 -237.8.
ΔE = 3×(0.0) + 4×(-210.0) + 1×(-237.8) − 6×(-59.3) − 2×(-354.6) ≈ -13 ± 70 kJ/mol

---

Relaxed crystal structure (±0.7 kcal/mol per atom)

Sn2OF5
Space group C2/m (No. 12), 32 atoms in the conventional cell
Cell: a = 9.119 Å, b = 6.635 Å, c = 8.303 Å, β = 116.42 °
Sn ×2; neighbours 8 F at 2.45–2.57 Å
Sn ×2; neighbours 4 F at 1.93–2.03 Å, 2 O at 2.03 Å
Sn ×4; neighbours 4 F at 1.93–2.08 Å, 2 O at 2.04 Å
O ×4; neighbours 3 Sn at 2.03–2.04 Å
F ×4; neighbours 2 Sn at 1.94–2.46 Å
F ×4; neighbours 2 Sn at 2.03–2.08 Å
F ×4; neighbours 2 Sn at 1.93–2.57 Å
F ×8; neighbours 2 Sn at 1.93–2.45 Å
Volume 112.5 Å³ per formula unit, formation energy -457 kcal/mol

---

Crystal structures of SnF2 (±1.9 kJ/mol)

1) P2_12_12_1, 52.2 Å³ per formula unit, energy above the lowest 0.6 kJ/mol
   Sn: 4 F at 2.07–2.32 Å
   F: 2 Sn at 2.08–2.29 Å
   F: 2 Sn at 2.07–2.32 Å
2) P4_12_12, 52.9 Å³ per formula unit, energy above the lowest 0.8 kJ/mol
   Sn: 4 F at 2.07–2.30 Å
   F: 2 Sn at 2.07–2.30 Å
3) C2/c, 51.7 Å³ per formula unit, energy above the lowest 0.0 kJ/mol
   Sn: 5 F at 2.04–2.45 Å
   Sn: 5 F at 2.07–2.81 Å
   F: 3 Sn at 2.15–2.81 Å
   F: 3 Sn at 2.07–2.61 Å
   F: 2 Sn at 2.04–2.36 Å
   F: 2 Sn at 2.10–2.20 Å